# Crystal structures (computed, ±3 kJ/mol per atom)

MgPb2Ti4O9F2
Space group Cm (No. 8), 36 atoms in the conventional cell
Cell: a = 15.017 Å, b = 3.915 Å, c = 10.519 Å, β = 133.57 °
Mg ×2 at 0.0890 0.5000 0.5025; neighbours 1 F at 1.95 Å, 4 O at 1.97–2.12 Å
Ti ×2 at 0.0651 0.5000 0.8752; neighbours 5 O at 1.80–2.05 Å, 1 F at 2.25 Å, 2 Ti at 2.82 Å
Ti ×2 at 0.9404 0.5000 0.1124; neighbours 5 O at 1.97–2.12 Å, 1 F at 2.16 Å
Ti ×2 at 0.8893 0.0000 0.2812; neighbours 6 O at 1.83–2.15 Å
Ti ×2 at 0.1015 0.0000 0.7213; neighbours 6 O at 1.77–2.60 Å, 2 Ti at 2.82 Å
Pb ×2 at 0.3655 0.5000 0.8113; neighbours 6 O at 2.39–2.90 Å, 2 F at 2.67 Å
Pb ×2 at 0.7428 0.5000 0.3403; neighbours 3 F at 2.27–2.71 Å, 3 O at 2.41–2.97 Å
O ×2 at 0.0375 0.0000 0.8391; neighbours 3 Ti at 1.98–2.02 Å, 1 Pb at 2.39 Å
O ×2 at 0.9430 0.0000 0.1374; neighbours 3 Ti at 1.97–2.15 Å, 1 Pb at 2.76 Å
O ×2 at 0.0776 0.5000 0.6929; neighbours 3 Ti at 1.98–2.05 Å, 1 Mg at 2.12 Å
O ×2 at 0.9096 0.5000 0.2808; neighbours 3 Ti at 1.98–2.12 Å, 1 Mg at 2.01 Å, 1 Pb at 2.97 Å
O ×2 at 0.4857 0.0000 0.9703; neighbours 2 Ti at 2.02 Å, 2 Pb at 2.39 Å
O ×2 at 0.8689 0.0000 0.4336; neighbours 2 Ti at 1.83–2.60 Å, 2 Pb at 2.41 Å
O ×2 at 0.0773 0.0000 0.5092; neighbours 2 Mg at 1.97 Å, 2 Ti at 2.00–2.09 Å
O ×2 at 0.7229 0.0000 0.0834; neighbours 2 Ti at 1.80–1.85 Å
O ×2 at 0.2638 0.0000 0.8859; neighbours 2 Ti at 1.77–2.00 Å, 2 Pb at 2.90 Å
F ×2 at 0.8625 0.5000 0.6351; neighbours 1 Ti at 2.25 Å, 3 Pb at 2.27–2.67 Å
F ×2 at 0.1290 0.5000 0.3615; neighbours 1 Mg at 1.95 Å, 1 Ti at 2.16 Å, 2 Pb at 2.71 Å
Volume 224.0 Å³ per formula unit, formation energy −4791 kJ/mol

Ba2MgSmNbO6
Space group P1 (No. 1), 11 atoms in the conventional cell
Cell: a = 5.885 Å, b = 5.893 Å, c = 6.454 Å, α = 64.75 °, β = 68.65 °, γ = 60.60 °
Ba ×1 at 0.8165 0.7168 0.7606; neighbours 9 O at 2.65–3.27 Å
Ba ×1 at 0.2453 0.1717 0.4393; neighbours 7 O at 2.43–3.46 Å
Sm ×1 at 0.5549 0.5475 0.3824; neighbours 6 O at 2.27–3.25 Å
Mg ×1 at 0.4721 0.3131 0.9114; neighbours 5 O at 1.95–2.20 Å
Nb ×1 at 0.0020 0.9865 0.0206; neighbours 6 O at 1.89–2.37 Å
O ×1 at 0.1158 0.7428 0.3048; neighbours 1 Nb at 1.89 Å, 1 Sm at 2.40 Å, 3 Ba at 2.81–3.46 Å
O ×1 at 0.2355 0.2151 0.8298; neighbours 1 Mg at 2.03 Å, 1 Nb at 2.10 Å, 3 Ba at 2.62–3.27 Å, 1 Sm at 3.25 Å
O ×1 at 0.6575 0.9059 0.1196; neighbours 1 Nb at 2.12 Å, 1 Mg at 2.12 Å, 1 Sm at 2.27 Å, 2 Ba at 2.66–2.82 Å
O ×1 at 0.2743 0.7261 0.7964; neighbours 1 Mg at 2.03 Å, 1 Nb at 2.19 Å, 3 Ba at 2.63–3.09 Å, 1 Sm at 2.91 Å
O ×1 at 0.8062 0.2365 0.6857; neighbours 1 Mg at 1.95 Å, 1 Nb at 2.37 Å, 1 Sm at 2.40 Å, 3 Ba at 2.43–3.10 Å
O ×1 at 0.6950 0.3236 0.1141; neighbours 1 Nb at 2.07 Å, 1 Mg at 2.20 Å, 1 Sm at 2.29 Å, 2 Ba at 2.65–2.98 Å
Volume 172.9 Å³ per formula unit, formation energy −2958 kJ/mol

MgSm2Mo2I8O30
Space group P1 (No. 1), 43 atoms in the conventional cell
Cell: a = 6.863 Å, b = 7.021 Å, c = 14.121 Å, α = 88.57 °, β = 87.86 °, γ = 63.89 °
Sm ×1 at 0.9410 0.4048 0.5658; neighbours 9 O at 2.34–3.03 Å
Sm ×1 at 0.0690 0.5746 0.0563; neighbours 8 O at 2.33–2.62 Å
Mg ×1 at 0.5699 0.6584 0.1714; neighbours 5 O at 1.97–2.15 Å
Mo ×1 at 0.4016 0.7939 0.7199; neighbours 6 O at 1.73–2.25 Å
Mo ×1 at 0.5747 0.2154 0.2273; neighbours 6 O at 1.73–2.26 Å
I ×1 at 0.4551 0.7711 0.9568; neighbours 3 O at 1.79–1.85 Å
I ×1 at 0.5449 0.2335 0.4711; neighbours 3 O at 1.79–1.86 Å
I ×1 at 0.2347 0.3062 0.8135; neighbours 3 O at 1.79–1.84 Å
I ×1 at 0.7749 0.7108 0.3356; neighbours 3 O at 1.77–1.85 Å
I ×1 at 0.8449 0.9407 0.6846; neighbours 3 O at 1.80–1.83 Å
I ×1 at 0.1417 0.0450 0.1989; neighbours 3 O at 1.80–1.88 Å
I ×1 at 0.2542 0.8472 0.4575; neighbours 3 O at 1.81 Å
I ×1 at 0.7563 0.1450 0.9512; neighbours 3 O at 1.78–1.82 Å
O ×1 at 0.6113 0.6958 0.8477; neighbours 1 I at 1.79 Å, 1 Mo at 2.25 Å
O ×1 at 0.4109 0.2802 0.3548; neighbours 1 I at 1.86 Å, 1 Mo at 2.04 Å
O ×1 at 0.6803 0.6599 0.0407; neighbours 1 I at 1.85 Å, 1 Mg at 1.97 Å, 1 Sm at 2.48 Å
O ×1 at 0.3037 0.3535 0.5436; neighbours 1 I at 1.79 Å, 1 Sm at 2.36 Å
O ×1 at 0.3942 0.5438 0.9725; neighbours 1 I at 1.83 Å, 1 Sm at 2.41 Å
O ×1 at 0.6181 0.4531 0.4650; neighbours 1 I at 1.82 Å, 1 Sm at 2.57 Å
O ×1 at 0.2319 0.0457 0.8232; neighbours 1 I at 1.84 Å, 1 Mo at 2.19 Å
O ×1 at 0.7898 0.9637 0.3289; neighbours 1 I at 1.82 Å, 1 Mo at 2.26 Å
O ×1 at 0.0584 0.4149 0.9156; neighbours 1 I at 1.80 Å, 1 Sm at 2.33 Å
O ×1 at 0.9919 0.5678 0.4122; neighbours 1 I at 1.77 Å, 1 Sm at 2.51 Å
O ×1 at 0.0419 0.4136 0.7216; neighbours 1 I at 1.79 Å, 1 Sm at 2.34 Å
O ×1 at 0.8797 0.6309 0.2131; neighbours 1 I at 1.85 Å, 1 Mg at 2.15 Å, 1 Sm at 2.47 Å
O ×1 at 0.5615 0.9933 0.7079; neighbours 1 I at 1.83 Å, 1 Mo at 2.13 Å
O ×1 at 0.4352 0.9836 0.2120; neighbours 1 I at 1.88 Å, 1 Mg at 2.14 Å, 1 Mo at 2.24 Å
O ×1 at 0.7668 0.1884 0.6214; neighbours 1 I at 1.80 Å, 1 Sm at 2.41 Å
O ×1 at 0.2429 0.7910 0.1377; neighbours 1 I at 1.83 Å, 1 Mg at 2.09 Å, 1 Sm at 2.62 Å
O ×1 at 0.9039 0.7687 0.5839; neighbours 1 I at 1.81 Å, 1 Sm at 2.47 Å
O ×1 at 0.0864 0.2201 0.0981; neighbours 1 I at 1.80 Å, 1 Sm at 2.50 Å
O ×1 at 0.4941 0.8931 0.4671; neighbours 1 I at 1.82 Å
O ×1 at 0.5199 0.0931 0.9650; neighbours 1 I at 1.82 Å
O ×1 at 0.2765 0.7878 0.3321; neighbours 1 I at 1.81 Å
O ×1 at 0.7519 0.1895 0.8263; neighbours 1 I at 1.78 Å
O ×1 at 0.0507 0.1197 0.4516; neighbours 1 I at 1.81 Å, 1 Sm at 2.43 Å
O ×1 at 0.9717 0.8770 0.9615; neighbours 1 I at 1.82 Å, 1 Sm at 2.33 Å
O ×1 at 0.2078 0.9546 0.6358; neighbours 1 Mo at 1.78 Å, 1 Sm at 3.03 Å
O ×1 at 0.7846 0.0515 0.1481; neighbours 1 Mo at 1.77 Å
O ×1 at 0.6078 0.6062 0.6520; neighbours 1 Mo at 1.73 Å, 1 Sm at 2.40 Å
O ×1 at 0.3638 0.3759 0.1561; neighbours 1 Mo at 1.73 Å, 1 Sm at 2.38 Å
O ×1 at 0.2626 0.6636 0.7744; neighbours 1 Mo at 1.74 Å
O ×1 at 0.6833 0.3937 0.2526; neighbours 1 Mo at 1.76 Å, 1 Mg at 2.02 Å
Volume 610.6 Å³ per formula unit, formation energy −4955 kJ/mol